# Relaxed crystal structure (calculated, machine-learned potential, ±0.03 eV per atom)

### ZnBiSbO5
Space group Pbca (No. 61), 64 atoms in the conventional cell
Cell: a = 5.413 Å, b = 15.647 Å, c = 9.626 Å
Zn ×8 at 0.9549 0.4004 0.8555; neighbours 5 O at 1.93–2.18 Å
Bi ×8 at 0.3921 0.2567 0.3684; neighbours 6 O at 2.15–2.69 Å
Sb ×8 at 0.6024 0.5592 0.8817; neighbours 6 O at 1.93–2.03 Å
O ×8 at 0.4825 0.6693 0.8085; neighbours 1 Sb at 1.97 Å, 2 Bi at 2.17–2.40 Å
O ×8 at 0.6669 0.0525 0.4777; neighbours 2 Sb at 1.99–2.01 Å, 1 Zn at 2.09 Å
O ×8 at 0.6879 0.1791 0.2762; neighbours 2 Zn at 2.05–2.18 Å, 2 Bi at 2.15–2.20 Å
O ×8 at 0.3738 0.5097 0.7390; neighbours 1 Zn at 1.99 Å, 2 Sb at 2.00–2.03 Å
O ×8 at 0.8187 0.8724 0.4960; neighbours 1 Sb at 1.93 Å, 1 Zn at 1.93 Å, 2 Bi at 2.66–2.69 Å
Volume 101.9 Å³ per formula unit, formation energy −12.39 eV per formula unit

---

# Relaxed crystal structures (±1.2 kcal/mol per atom)

Yb3Pd20Si6
Space group Fm-3m (No. 225), 116 atoms in the conventional cell
Cell: a = 12.090 Å
Yb ×8 at 0.2500 0.7500 0.7500; neighbours 16 Pd at 2.79–3.30 Å
Yb ×4 at 0.5000 0.5000 0.0000; neighbours 12 Pd at 2.95 Å, 6 Si at 3.24 Å
Si ×24 at 0.2679 0.0000 0.0000; neighbours 8 Pd at 2.38–2.43 Å, 1 Yb at 3.24 Å
Pd ×32 at 0.3833 0.8833 0.8833; neighbours 3 Si at 2.43 Å, 1 Yb at 2.79 Å, 9 Pd at 2.82–2.99 Å
Pd ×48 at 0.5000 0.1726 0.6726; neighbours 2 Si at 2.38 Å, 9 Pd at 2.65–2.99 Å, 3 Yb at 2.95–3.30 Å
Volume 441.8 Å³ per formula unit, formation energy -529 kcal/mol

---

DyErRu2
Space group Fm-3m (No. 225), 16 atoms in the conventional cell
Cell: a = 6.701 Å
Dy ×4 at 0.5000 0.0000 0.0000; neighbours 8 Ru at 2.90 Å, 6 Er at 3.35 Å, 12 Dy at 4.74 Å
Er ×4 at 0.0000 0.0000 0.0000; neighbours 8 Ru at 2.90 Å, 6 Dy at 3.35 Å
Ru ×8 at 0.2500 0.7500 0.2500; neighbours 4 Er at 2.90 Å, 4 Dy at 2.90 Å, 6 Ru at 3.35 Å
Volume 75.2 Å³ per formula unit, formation energy -31 kcal/mol